## Crystal structures (computed, from a machine-learned potential, ±0.03 eV/atom)

Li4GeS4
Space group Pnma (No. 62), 36 atoms in the conventional cell
Cell: a = 13.944 Å, b = 7.682 Å, c = 6.116 Å
Li ×4 at 0.0885 0.2500 0.6274; neighbours 4 S at 2.43–2.48 Å
Li ×8 at 0.3226 0.0008 0.6866; neighbours 4 S at 2.38–2.52 Å
Li ×4 at 0.5000 0.0000 0.5000; neighbours 6 S at 2.54–2.87 Å
Ge ×4 at 0.5889 0.7500 0.8522; neighbours 4 S at 2.20–2.23 Å
S ×4 at 0.5623 0.2500 0.2687; neighbours 1 Ge at 2.23 Å, 5 Li at 2.45–2.54 Å
S ×8 at 0.1568 0.9864 0.7807; neighbours 1 Ge at 2.20 Å, 4 Li at 2.38–2.57 Å
S ×4 at 0.4147 0.2500 0.7882; neighbours 1 Ge at 2.20 Å, 5 Li at 2.39–2.87 Å
Volume 163.8 Å³ per formula unit, formation energy -1.250 eV/atom

Li4GeS4
Space group P2_12_12_1 (No. 19), 36 atoms in the conventional cell
Cell: a = 6.113 Å, b = 7.681 Å, c = 13.957 Å
Li ×4 at 0.1855 0.7495 0.5726; neighbours 4 S at 2.39–2.53 Å
Li ×4 at 0.8139 0.7515 0.9277; neighbours 4 S at 2.38–2.53 Å
Li ×4 at 0.3727 0.5011 0.8383; neighbours 4 S at 2.42–2.48 Å
Li ×4 at 0.0023 0.2524 0.7498; neighbours 6 S at 2.54–2.88 Å
Ge ×4 at 0.6476 0.5007 0.6611; neighbours 4 S at 2.20–2.23 Å
S ×4 at 0.7688 0.5008 0.8121; neighbours 1 Ge at 2.23 Å, 5 Li at 2.45–2.54 Å
S ×4 at 0.2877 0.5005 0.6648; neighbours 1 Ge at 2.20 Å, 5 Li at 2.39–2.88 Å
S ×4 at 0.7806 0.2643 0.5932; neighbours 1 Ge at 2.20 Å, 4 Li at 2.38–2.57 Å
S ×4 at 0.2202 0.2374 0.9069; neighbours 1 Ge at 2.20 Å, 4 Li at 2.39–2.57 Å
Volume 163.8 Å³ per formula unit, formation energy -1.250 eV/atom

Li2ZnGeS4
Space group Pmn2_1 (No. 31), 16 atoms in the conventional cell
Cell: a = 7.419 Å, b = 6.788 Å, c = 6.216 Å
Li ×4 at 0.7464 0.3332 0.5063; neighbours 4 S at 2.36–2.42 Å
Zn ×2 at 0.0000 0.8532 0.5039; neighbours 4 S at 2.32–2.37 Å
Ge ×2 at 0.0000 0.1637 0.0067; neighbours 4 S at 2.20–2.22 Å
S ×2 at 0.0000 0.8600 0.8824; neighbours 1 Ge at 2.20 Å, 1 Zn at 2.35 Å, 2 Li at 2.38 Å
S ×4 at 0.7584 0.3258 0.8923; neighbours 1 Ge at 2.22 Å, 1 Zn at 2.37 Å, 2 Li at 2.40–2.42 Å
S ×2 at 0.0000 0.1696 0.3622; neighbours 1 Ge at 2.21 Å, 1 Zn at 2.32 Å, 2 Li at 2.36 Å
Volume 156.5 Å³ per formula unit, formation energy -1.080 eV/atom

LiGeSbTe3
Space group P3m1 (No. 156), 6 atoms in the conventional cell
Cell: a = 4.216 Å, c = 10.519 Å
Li ×1 at 0.6667 0.3333 0.6647; neighbours 6 Te at 2.94–3.01 Å
Ge ×1 at 0.0000 0.0000 0.3524; neighbours 3 Te at 2.87 Å
Sb ×1 at 0.3333 0.6667 0.9970; neighbours 6 Te at 3.03–3.06 Å
Te ×1 at 0.0000 0.0000 0.8210; neighbours 3 Li at 2.94 Å, 3 Sb at 3.06 Å
Te ×1 at 0.6667 0.3333 0.1684; neighbours 3 Sb at 3.03 Å
Te ×1 at 0.3333 0.6667 0.4965; neighbours 3 Ge at 2.87 Å, 3 Li at 3.01 Å
Volume 161.9 Å³ per formula unit, formation energy -0.337 eV/atom

## Polymorphs of Li3GeO4 (±1.2 kcal/mol)

1) Pnma, 85.6 Å³ per formula unit, relative energy 0.0 kcal/mol; a = 10.728 Å, b = 6.286 Å, c = 5.074 Å
   Li (0.665, 0.506, 0.779): 4 O at 1.92–1.95 Å
   Li (0.595, 0.250, 0.266): 4 O at 1.92–2.28 Å
   Ge (0.900, 0.250, 0.780): 4 O at 1.72–1.80 Å
   O (0.836, 0.019, 0.658): 1 Ge at 1.72 Å, 3 Li at 1.92–1.94 Å
   O (0.919, 0.250, 0.126): 1 Ge at 1.77 Å, 3 Li at 1.94–1.96 Å
   O (0.567, 0.250, 0.712): 1 Ge at 1.80 Å, 3 Li at 1.95–2.28 Å
2) Pc, 87.3 Å³ per formula unit, relative energy 0.7 kcal/mol; a = 5.026 Å, b = 5.500 Å, c = 7.739 Å, β = 125.3 °
   Li (0.679, 0.651, 0.265): 4 O at 1.87–2.30 Å
   Li (0.250, 0.327, 0.239): 4 O at 1.93–1.99 Å
   Li (0.516, 0.159, 0.011): 4 O at 1.91–2.05 Å
   Ge (0.979, 0.850, 0.978): 4 O at 1.72–1.80 Å
   O (0.192, 0.687, 0.226): 1 Ge at 1.80 Å, 3 Li at 1.99–2.30 Å
   O (0.660, 0.312, 0.272): 1 Ge at 1.72 Å, 3 Li at 1.87–1.93 Å
   O (0.897, 0.145, 0.004): 1 Ge at 1.72 Å, 3 Li at 1.88–1.94 Å
   O (0.351, 0.817, 0.005): 1 Ge at 1.77 Å, 3 Li at 1.94–2.05 Å

## LiXGe, X = Nd, Dy, Er, Tm and Lu, space group P-62m (No. 189) (±0.05 eV per atom)

compound	a (Å)	c (Å)	volume per formula unit (Å³)	X–Ge distance (Å)	formation energy from the elements (eV per formula unit)
LiNdGe	7.226	4.331	65.3	3.04	-2.27
LiDyGe	7.015	4.228	60.1	2.97	-2.35
LiErGe	6.962	4.195	58.7	2.95	-2.36
LiTmGe	6.939	4.183	58.1	2.94	-2.33
LiLuGe	6.883	4.151	56.8	2.92	-2.28

## Polymorphs of MgGe3 (±7 meV/atom)

a) I4/mmm, 74.5 Å³ per formula unit, relative energy 49 meV/atom
   Mg: 12 Ge at 2.91–3.01 Å
   Ge: 4 Mg at 2.91 Å
   Ge: 4 Mg at 3.01 Å
b) P6_3/mmc, 74.7 Å³ per formula unit, relative energy 55 meV/atom
   Mg: 12 Ge at 2.93–3.06 Å
   Ge: 2 Ge at 2.85 Å, 4 Mg at 2.93–3.06 Å
c) Imm2, 77.1 Å³ per formula unit, relative energy 0 meV/atom
   Mg: 10 Ge at 2.71–3.14 Å
   Ge: 5 Ge at 2.56–2.78 Å, 3 Mg at 3.01–3.14 Å
   Ge: 2 Ge at 2.56 Å, 4 Mg at 2.71–2.77 Å